Crystal structure (calculated, ±0.03 eV/atom)

### WC6Sb3O6F17
Space group P2_1 (No. 4), 66 atoms in the conventional cell
Cell: a = 7.930 Å, b = 16.519 Å, c = 8.082 Å, β = 110.47 °
Sb ×2 at 0.3664 0.6851 0.3782
Sb ×2 at 0.0058 0.2373 0.0741
Sb ×2 at 0.8436 0.4929 0.4000
W ×2 at 0.3180 0.4485 0.7635
C ×2 at 0.4215 0.3675 0.9630
C ×2 at 0.3999 0.5722 0.8161
C ×2 at 0.7858 0.9819 0.0369
C ×2 at 0.4084 0.9460 0.1615
C ×2 at 0.8109 0.8348 0.3248
C ×2 at 0.6290 0.9271 0.4748
O ×2 at 0.4399 0.6372 0.8459
O ×2 at 0.7430 0.4481 0.8758
O ×2 at 0.1331 0.2727 0.6335
O ×2 at 0.4666 0.3218 0.0740
O ×2 at 0.3999 0.4132 0.4017
O ×2 at 0.8407 0.0021 0.9329
F ×2 at 0.2112 0.7853 0.9430
F ×2 at 0.5424 0.1397 0.7838
F ×2 at 0.1327 0.2832 0.2907
F ×2 at 0.8295 0.3909 0.4929
F ×2 at 0.9913 0.4484 0.2878
F ×2 at 0.0538 0.3250 0.9494
F ×2 at 0.0626 0.6437 0.8369
F ×2 at 0.0736 0.5032 0.6083
F ×2 at 0.5793 0.6815 0.5691
F ×2 at 0.1121 0.0964 0.6613
F ×2 at 0.2784 0.0330 0.4581
F ×2 at 0.1329 0.6907 0.1698
F ×2 at 0.5831 0.2884 0.6880
F ×2 at 0.2353 0.7287 0.5060
F ×2 at 0.8019 0.6827 0.9536
F ×2 at 0.7050 0.0818 0.5771
F ×2 at 0.6347 0.4796 0.2021
Volume 496.0 Å³ per formula unit, formation energy -1.783 eV/atom